Crystal structure (calculated, ±0.7 kcal/mol per atom)

CeSe2
Space group P1 (No. 1), 54 atoms in the conventional cell
Cell: a = 11.122 Å, b = 11.584 Å, c = 14.053 Å, α = 66.56 °, β = 73.63 °, γ = 86.01 °
Ce ×1 at 0.4639 0.0403 0.1217; neighbours 6 Se at 2.79–3.22 Å
Ce ×1 at 0.1432 0.5814 0.4098; neighbours 7 Se at 2.85–3.85 Å
Ce ×1 at 0.4876 0.3517 0.6264; neighbours 9 Se at 2.93–3.90 Å
Ce ×1 at 0.8740 0.9916 0.6806; neighbours 6 Se at 2.87–3.24 Å
Ce ×1 at 0.4926 0.9721 0.8270; neighbours 7 Se at 2.89–3.61 Å
Ce ×1 at 0.7312 0.2317 0.8527; neighbours 9 Se at 2.96–3.43 Å
Ce ×1 at 0.5289 0.6687 0.3009; neighbours 6 Se at 2.85–3.05 Å
Ce ×1 at 0.0974 0.9724 0.3650; neighbours 8 Se at 2.88–3.89 Å
Ce ×1 at 0.7748 0.3864 0.3205; neighbours 8 Se at 2.84–3.90 Å
Ce ×1 at 0.1353 0.3593 0.2326; neighbours 7 Se at 2.82–3.15 Å
Ce ×1 at 0.4566 0.6558 0.7312; neighbours 8 Se at 2.83–3.15 Å
Ce ×1 at 0.8856 0.6107 0.7375; neighbours 8 Se at 2.89–3.29 Å
Ce ×1 at 0.1580 0.8637 0.7893; neighbours 7 Se at 2.91–3.20 Å
Ce ×1 at 0.1481 0.1757 0.8865; neighbours 9 Se at 2.99–3.48 Å
Ce ×1 at 0.8619 0.8253 0.0517; neighbours 8 Se at 2.95–3.66 Å
Ce ×1 at 0.8191 0.1456 0.1579; neighbours 8 Se at 2.81–3.53 Å
Ce ×1 at 0.3395 0.1640 0.4689; neighbours 8 Se at 2.97–3.18 Å
Ce ×1 at 0.7151 0.7910 0.4641; neighbours 8 Se at 2.87–3.30 Å
Se ×1 at 0.9442 0.4082 0.1013; neighbours 1 Se at 2.40 Å, 3 Ce at 3.05–3.14 Å
Se ×1 at 0.1836 0.6341 0.7143; neighbours 1 Se at 2.43 Å, 3 Ce at 3.15–3.26 Å
Se ×1 at 0.9585 0.0504 0.8397; neighbours 5 Ce at 2.97–3.18 Å
Se ×1 at 0.0251 0.9678 0.1116; neighbours 1 Se at 2.44 Å, 4 Ce at 3.02–3.89 Å
Se ×1 at 0.1323 0.9516 0.5713; neighbours 4 Ce at 2.91–3.09 Å
Se ×1 at 0.3128 0.1167 0.7014; neighbours 5 Ce at 3.02–3.12 Å
Se ×1 at 0.6789 0.8984 0.2322; neighbours 5 Ce at 2.91–3.22 Å
Se ×1 at 0.8413 0.0351 0.3704; neighbours 4 Ce at 2.82–3.90 Å, 1 Se at 2.84 Å
Se ×1 at 0.4713 0.9021 0.5331; neighbours 1 Se at 2.37 Å, 3 Ce at 3.00–3.18 Å
Se ×1 at 0.9873 0.3698 0.7066; neighbours 1 Se at 2.39 Å, 4 Ce at 3.08–3.85 Å
Se ×1 at 0.6967 0.5402 0.4396; neighbours 4 Ce at 2.84–3.13 Å
Se ×1 at 0.9567 0.1949 0.4322; neighbours 2 Se at 2.44–2.84 Å, 4 Ce at 2.93–3.24 Å
Se ×1 at 0.6001 0.1815 0.4854; neighbours 1 Se at 2.43 Å, 3 Ce at 2.92–3.28 Å
Se ×1 at 0.1017 0.3048 0.4734; neighbours 1 Se at 2.44 Å, 3 Ce at 3.00–3.10 Å
Se ×1 at 0.4481 0.7144 0.5087; neighbours 1 Se at 2.37 Å, 4 Ce at 2.95–3.90 Å
Se ×1 at 0.9653 0.7252 0.4998; neighbours 4 Ce at 2.85–2.96 Å
Se ×1 at 0.6390 0.9431 0.9748; neighbours 4 Ce at 2.89–3.18 Å
Se ×1 at 0.6868 0.1760 0.6773; neighbours 4 Ce at 2.87–2.98 Å
Se ×1 at 0.2984 0.8210 0.2849; neighbours 4 Ce at 2.96–3.02 Å
Se ×1 at 0.4162 0.1822 0.9027; neighbours 5 Ce at 3.01–3.46 Å
Se ×1 at 0.1754 0.8793 0.9977; neighbours 2 Se at 2.44–2.83 Å, 4 Ce at 3.07–3.61 Å
Se ×1 at 0.9412 0.3567 0.8873; neighbours 1 Se at 2.39 Å, 4 Ce at 3.00–3.53 Å
Se ×1 at 0.7039 0.5910 0.1489; neighbours 3 Ce at 2.85–2.95 Å
Se ×1 at 0.0862 0.2431 0.0979; neighbours 1 Se at 2.40 Å, 4 Ce at 2.90–3.85 Å
Se ×1 at 0.6217 0.2478 0.0664; neighbours 3 Ce at 2.79–2.98 Å
Se ×1 at 0.0001 0.5992 0.2556; neighbours 1 Se at 2.40 Å, 4 Ce at 2.97–3.66 Å
Se ×1 at 0.2844 0.4396 0.7903; neighbours 1 Se at 2.43 Å, 3 Ce at 2.96–3.17 Å
Se ×1 at 0.9060 0.7487 0.8648; neighbours 4 Ce at 2.89–3.06 Å
Se ×1 at 0.5891 0.2330 0.3032; neighbours 1 Se at 2.43 Å, 3 Ce at 2.94–3.17 Å
Se ×1 at 0.2238 0.6039 0.1844; neighbours 1 Se at 2.40 Å, 2 Ce at 2.82–2.95 Å
Se ×1 at 0.6726 0.5098 0.6631; neighbours 1 Se at 2.42 Å, 5 Ce at 2.99–3.43 Å
Se ×1 at 0.6909 0.8214 0.6875; neighbours 5 Ce at 2.89–3.39 Å
Se ×1 at 0.3471 0.7408 0.8981; neighbours 3 Ce at 2.83–2.91 Å, 1 Se at 2.83 Å
Se ×1 at 0.6287 0.4798 0.8503; neighbours 1 Se at 2.42 Å, 3 Ce at 3.01–3.03 Å
Se ×1 at 0.3654 0.4418 0.4518; neighbours 4 Ce at 2.93–3.16 Å
Se ×1 at 0.3064 0.1592 0.2679; neighbours 4 Ce at 2.87–3.01 Å
Volume 88.4 Å³ per formula unit, formation energy -120 kcal/mol